## Crystal structures (calculated, ±0.7 kcal/mol per atom)

### SrMg30HfO32
Space group P4/mmm (No. 123), 64 atoms in the conventional cell
Cell: a = 8.541 Å, c = 8.535 Å
Sr ×1 at 0.5000 0.5000 0.0000
Hf ×1 at 0.5000 0.5000 0.5000
Mg ×2 at 0.0000 0.5000 0.0000
Mg ×2 at 0.0000 0.5000 0.5000
Mg ×1 at 0.0000 0.0000 0.0000
Mg ×1 at 0.0000 0.0000 0.5000
Mg ×8 at 0.7627 0.5000 0.2498
Mg ×8 at 0.7523 0.0000 0.2504
Mg ×4 at 0.7565 0.7565 0.0000
Mg ×4 at 0.7537 0.7537 0.5000
O ×4 at 0.5000 0.7705 0.0000
O ×4 at 0.5000 0.7605 0.5000
O ×4 at 0.0000 0.7538 0.0000
O ×4 at 0.0000 0.7519 0.5000
O ×8 at 0.7495 0.7495 0.2497
O ×2 at 0.5000 0.5000 0.2648
O ×4 at 0.0000 0.5000 0.2528
O ×2 at 0.0000 0.0000 0.2507
Volume 622.7 Å³ per formula unit, formation energy -4426 kcal/mol
Same arrangement of atoms: Mg30CrSnO32, Mg30CdNbO32, Mg30YFeO32, Mg30HfSnO32

---

### SrMg14HfO16
Space group Pmmm (No. 47), 32 atoms in the conventional cell
Cell: a = 4.377 Å, b = 8.648 Å, c = 8.669 Å
Sr ×1 at 0.5000 0.5000 0.0000
Hf ×1 at 0.5000 0.5000 0.5000
Mg ×1 at 0.5000 0.0000 0.0000
Mg ×1 at 0.5000 0.0000 0.5000
Mg ×2 at 0.0000 0.5000 0.2509
Mg ×2 at 0.0000 0.0000 0.2511
Mg ×2 at 0.0000 0.7623 0.0000
Mg ×2 at 0.0000 0.7564 0.5000
Mg ×4 at 0.5000 0.7636 0.2504
O ×2 at 0.5000 0.7724 0.0000
O ×2 at 0.5000 0.7620 0.5000
O ×4 at 0.0000 0.7514 0.2489
O ×1 at 0.0000 0.5000 0.0000
O ×1 at 0.0000 0.5000 0.5000
O ×1 at 0.0000 0.0000 0.0000
O ×1 at 0.0000 0.0000 0.5000
O ×2 at 0.5000 0.5000 0.2641
O ×2 at 0.5000 0.0000 0.2533
Volume 328.2 Å³ per formula unit, formation energy -2116 kcal/mol

---

### Mg6HfTiO8
Space group Pmm2 (No. 25), 16 atoms in the conventional cell
Cell: a = 4.231 Å, b = 8.632 Å, c = 4.285 Å
Hf ×1 at 0.5000 0.0000 0.5297
Mg ×1 at 0.0000 0.5000 0.9998
Mg ×1 at 0.5000 0.5000 0.5014
Mg ×2 at 0.5000 0.7424 0.0036
Mg ×2 at 0.0000 0.7420 0.4984
Ti ×1 at 0.0000 0.0000 0.9630
O ×2 at 0.0000 0.7389 0.0016
O ×2 at 0.5000 0.7397 0.4995
O ×1 at 0.5000 0.0000 0.0337
O ×1 at 0.5000 0.5000 0.0010
O ×1 at 0.0000 0.0000 0.4651
O ×1 at 0.0000 0.5000 0.5002
Volume 156.5 Å³ per formula unit, formation energy -1033 kcal/mol

---

### Mg14HfVO16
Space group P4/mmm (No. 123), 32 atoms in the conventional cell
Cell: a = 8.497 Å, c = 4.232 Å
Hf ×1 at 0.0000 0.0000 0.0000
Mg ×2 at 0.5000 0.0000 0.0000
Mg ×4 at 0.5000 0.7494 0.5000
Mg ×4 at 0.0000 0.7419 0.5000
Mg ×4 at 0.7474 0.7474 0.0000
V ×1 at 0.5000 0.5000 0.0000
O ×4 at 0.7529 0.5000 0.0000
O ×4 at 0.7371 0.0000 0.0000
O ×4 at 0.7499 0.7499 0.5000
O ×1 at 0.5000 0.5000 0.5000
O ×2 at 0.5000 0.0000 0.5000
O ×1 at 0.0000 0.0000 0.5000
Volume 305.5 Å³ per formula unit, formation energy -2140 kcal/mol
Same arrangement of atoms: NaMg14FeO16, NaMg14CrO16, Mg14TiVO16, Mg14CuCrO16

---

### Mg6HfVO8
Space group P4/mmm (No. 123), 16 atoms in the conventional cell
Cell: a = 4.291 Å, c = 8.627 Å
Hf ×1 at 0.0000 0.0000 0.5000
Mg ×1 at 0.5000 0.5000 0.0000
Mg ×1 at 0.5000 0.5000 0.5000
Mg ×4 at 0.5000 0.0000 0.7577
V ×1 at 0.0000 0.0000 0.0000
O ×2 at 0.0000 0.0000 0.7572
O ×2 at 0.5000 0.5000 0.7515
O ×2 at 0.5000 0.0000 0.0000
O ×2 at 0.5000 0.0000 0.5000
Volume 158.8 Å³ per formula unit, formation energy -994 kcal/mol
Same arrangement of atoms: Mg6CoCuO8, CaMg6CoO8, LiMg6FeO8, CaMg6CdO8

---

### Mg14HfWO16
Space group Pmmm (No. 47), 32 atoms in the conventional cell
Cell: a = 4.256 Å, b = 8.500 Å, c = 8.527 Å
Hf ×1 at 0.5000 0.5000 0.5000
Mg ×1 at 0.5000 0.0000 0.0000
Mg ×1 at 0.5000 0.5000 0.0000
Mg ×2 at 0.0000 0.7615 0.5000
Mg ×2 at 0.0000 0.7515 0.0000
Mg ×2 at 0.0000 0.0000 0.2488
Mg ×2 at 0.0000 0.5000 0.2426
Mg ×4 at 0.5000 0.7577 0.2452
W ×1 at 0.5000 0.0000 0.5000
O ×2 at 0.5000 0.0000 0.2319
O ×2 at 0.5000 0.5000 0.2412
O ×4 at 0.0000 0.7490 0.2508
O ×1 at 0.0000 0.0000 0.5000
O ×1 at 0.0000 0.5000 0.5000
O ×1 at 0.0000 0.0000 0.0000
O ×1 at 0.0000 0.5000 0.0000
O ×2 at 0.5000 0.7398 0.5000
O ×2 at 0.5000 0.7479 0.0000
Volume 308.5 Å³ per formula unit, formation energy -2027 kcal/mol

## Crystal structures (±0.05 eV/atom)

Mg6HfWO8
Space group Pm (No. 6), 16 atoms in the conventional cell
Cell: a = 4.353 Å, b = 4.208 Å, c = 8.638 Å, β = 91.39 °
Hf ×1 at 0.4578 0.5000 0.0034
Mg ×1 at 0.9965 0.0000 0.5004
Mg ×1 at 0.4968 0.5000 0.5015
Mg ×1 at 0.4830 0.0000 0.2608
Mg ×1 at 0.5089 0.0000 0.7391
Mg ×1 at 0.9872 0.5000 0.2585
Mg ×1 at 0.9995 0.5000 0.7437
W ×1 at 0.0658 0.0000 0.0038
O ×1 at 0.9668 0.0000 0.2619
O ×1 at 0.0126 0.0000 0.7387
O ×1 at 0.4992 0.5000 0.2639
O ×1 at 0.5085 0.5000 0.7426
O ×1 at 0.5768 0.0000 0.9705
O ×1 at 0.4956 0.0000 0.5011
O ×1 at 0.9465 0.5000 0.0086
O ×1 at 0.9985 0.5000 0.5016
Volume 158.2 Å³ per formula unit, formation energy -2.566 eV/atom

Mg14HfWO16
Space group P4/mmm (No. 123), 32 atoms in the conventional cell
Cell: a = 8.527 Å, c = 4.240 Å
Hf ×1 at 0.0000 0.0000 0.0000
Mg ×2 at 0.5000 0.0000 0.0000
Mg ×4 at 0.5000 0.7487 0.5000
Mg ×4 at 0.0000 0.7413 0.5000
Mg ×4 at 0.7408 0.7408 0.0000
W ×1 at 0.5000 0.5000 0.0000
O ×4 at 0.7681 0.5000 0.0000
O ×4 at 0.7472 0.0000 0.0000
O ×4 at 0.7511 0.7511 0.5000
O ×1 at 0.5000 0.5000 0.5000
O ×2 at 0.5000 0.0000 0.5000
O ×1 at 0.0000 0.0000 0.5000
Volume 308.3 Å³ per formula unit, formation energy -2.734 eV/atom
Same arrangement of atoms: LiMg14BiO16, KMg14CeO16, Mg14CoBiO16, Mg14NbVO16

Mg14YHfO16
Space group P4/mmm (No. 123), 32 atoms in the conventional cell
Cell: a = 8.645 Å, c = 4.309 Å
Y ×1 at 0.5000 0.5000 0.0000
Hf ×1 at 0.0000 0.0000 0.0000
Mg ×2 at 0.0000 0.5000 0.0000
Mg ×4 at 0.7629 0.5000 0.5000
Mg ×4 at 0.7467 0.0000 0.5000
Mg ×4 at 0.7564 0.7564 0.0000
O ×4 at 0.5000 0.7571 0.0000
O ×4 at 0.0000 0.7332 0.0000
O ×4 at 0.7475 0.7475 0.5000
O ×1 at 0.5000 0.5000 0.5000
O ×2 at 0.0000 0.5000 0.5000
O ×1 at 0.0000 0.0000 0.5000
Volume 322.0 Å³ per formula unit, formation energy -2.876 eV/atom
Same arrangement of atoms: KMg14BiO16, Mg14CuBiO16, Mg14NiBiO16, Mg14CoNiO16

Mg14ZnHfO16
Space group P4/mmm (No. 123), 32 atoms in the conventional cell
Cell: a = 8.492 Å, c = 4.231 Å
Hf ×1 at 0.0000 0.0000 0.0000
Mg ×2 at 0.5000 0.0000 0.0000
Mg ×4 at 0.5000 0.7488 0.5000
Mg ×4 at 0.0000 0.7421 0.5000
Mg ×4 at 0.7468 0.7468 0.0000
Zn ×1 at 0.5000 0.5000 0.0000
O ×4 at 0.7514 0.5000 0.0000
O ×4 at 0.7372 0.0000 0.0000
O ×4 at 0.7499 0.7499 0.5000
O ×1 at 0.5000 0.5000 0.5000
O ×2 at 0.5000 0.0000 0.5000
O ×1 at 0.0000 0.0000 0.5000
Volume 305.1 Å³ per formula unit, formation energy -2.881 eV/atom
Same arrangement of atoms: Mg14CoVO16, Mg14CuHfO16, Mg14CoFeO16, Mg14NiBiO16

MgHfPd2
Space group Fm-3m (No. 225), 16 atoms in the conventional cell
Cell: a = 6.437 Å
Hf ×4 at 0.0000 0.5000 0.0000
Mg ×4 at 0.0000 0.0000 0.0000
Pd ×8 at 0.2500 0.2500 0.2500
Volume 66.7 Å³ per formula unit, formation energy -0.729 eV/atom
Same arrangement of atoms: Zr2RuCo, AgAuCd2, MgRh2Al, NaAg2In

RbMg6Hf
Space group P4/mmm (No. 123), 8 atoms in the conventional cell
Cell: a = 6.804 Å, c = 4.594 Å
Rb ×1 at 0.5000 0.5000 0.5000
Hf ×1 at 0.0000 0.0000 0.5000
Mg ×2 at 0.5000 0.0000 0.5000
Mg ×4 at 0.2188 0.7812 0.0000
Volume 212.7 Å³ per formula unit, formation energy 0.296 eV/atom
Same arrangement of atoms: KMg6Hf, BaMg6Zr